Isostructural Li3TSiCO7, T = V, Cr, Mn, Fe, Co and Cu, P2_1/m (No. 11) (calculated, ±0.03 eV/atom)

compound,a (Å),b (Å),c (Å),β (°),volume per formula unit (Å³),T–O distance (Å),formation energy (eV/atom)
Li3VSiCO7,4.936,6.355,8.262,94.9,129.1,1.94,-2.454
Li3CrSiCO7,4.931,6.336,8.165,94.9,127.1,1.93,-2.413
Li3MnSiCO7,4.946,6.193,8.390,94.1,128.2,1.88,-2.358
Li3FeSiCO7,4.944,6.333,8.260,94.4,128.9,1.94,-2.289
Li3CoSiCO7,4.959,6.177,8.327,95.5,127.0,1.88,-2.156
Li3CuSiCO7,4.911,6.257,8.182,94.7,125.3,1.92,-2.006